Lowest-energy products of mixtures of solids, 0 K (computed)

BaO + Be = Ba + BeO
Formation energies (kJ/mol): BaO -553; Be 0; Ba 0; BeO -611.
ΔE = 1×(0) + 1×(-611) − 1×(-553) − 1×(0) = -58 ± 6 kJ/mol

TiCl4 + DyCl3: no products of lower energy found